## Crystal structures (calculated, ±5 kJ/mol per atom)

### MoFeSi
Space group Amm2 (No. 38), 24 atoms in the conventional cell
Cell: a = 7.697 Å, b = 4.833 Å, c = 8.015 Å
Fe ×2 at 0.5000 0.5000 0.3325; neighbours 4 Fe at 2.27–2.41 Å, 2 Si at 2.34 Å, 6 Mo at 2.75–2.81 Å
Fe ×4 at 0.5000 0.7409 0.0891; neighbours 4 Fe at 2.27–2.50 Å, 2 Si at 2.33 Å, 6 Mo at 2.73–2.76 Å
Fe ×2 at 0.0000 0.5000 0.6501; neighbours 6 Si at 2.28–2.34 Å, 6 Mo at 2.81–2.85 Å
Si ×4 at 0.0000 0.2587 0.9036; neighbours 4 Si at 2.33–2.50 Å, 2 Fe at 2.34 Å, 6 Mo at 2.69–2.81 Å
Si ×4 at 0.2586 0.5000 0.5107; neighbours 4 Fe at 2.28–2.34 Å, 2 Si at 2.50 Å, 6 Mo at 2.66–2.81 Å
Mo ×4 at 0.8132 0.5000 0.1668; neighbours 7 Si at 2.69–2.81 Å, 5 Fe at 2.75–2.81 Å, 4 Mo at 2.80–2.95 Å
Mo ×4 at 0.6865 0.5000 0.8387; neighbours 5 Si at 2.66–2.81 Å, 7 Fe at 2.73–2.85 Å, 4 Mo at 2.80–2.95 Å
Volume 37.3 Å³ per formula unit, formation energy -72 kJ/mol

---

### Ni7Zn6Ge2
Space group Fd-3m (No. 227), 120 atoms in the conventional cell, origin choice 2
Cell: a = 11.424 Å
Zn ×32 at 0.2483 0.2483 0.2483; neighbours 7 Ni at 2.46–2.51 Å, 3 Ge at 2.84 Å, 3 Zn at 2.88 Å
Zn ×16 at 0.5000 0.5000 0.5000; neighbours 8 Ni at 2.47 Å, 6 Zn at 2.88 Å
Ni ×48 at 0.3750 0.6255 0.3750; neighbours 6 Zn at 2.46–2.49 Å, 2 Ge at 2.47 Å, 5 Ni at 2.86 Å
Ni ×8 at 0.3750 0.3750 0.3750; neighbours 8 Zn at 2.47–2.51 Å, 6 Ni at 2.86 Å
Ge ×16 at 0.5000 0.0000 0.5000; neighbours 6 Ni at 2.47 Å, 6 Zn at 2.84 Å
Volume 186.4 Å³ per formula unit, formation energy -390 kJ/mol